Crystal structure (calculated, ±0.05 eV per atom)

ErLuRh2
Space group Fm-3m (No. 225), 16 atoms in the conventional cell
Cell: a = 6.680 Å
Er ×4 at 0.0000 0.0000 0.5000; neighbours 8 Rh at 2.89 Å, 6 Lu at 3.34 Å, 12 Er at 4.72 Å
Lu ×4 at 0.5000 0.5000 0.0000; neighbours 8 Rh at 2.89 Å, 6 Er at 3.34 Å
Rh ×8 at 0.2500 0.2500 0.2500; neighbours 4 Er at 2.89 Å, 4 Lu at 2.89 Å, 6 Rh at 3.34 Å
Volume 74.5 Å³ per formula unit, formation energy -3.80 eV per formula unit
Same arrangement of atoms: TmMnRh2, UTc2Ga, PmAg2Zn, TbRh2Ga